# FeN3Cl5 polymorphs (calculated, machine-learned potential, ±6 kJ/mol)

A) P1, 203.7 Å³ per formula unit, relative energy 711.3 kJ/mol
   Fe: 1 N at 1.53 Å, 3 Cl at 2.12 Å
   N: 0 to 1 Fe at 1.53 Å, 0 to 2 Cl at 1.47–1.69 Å
   Cl: 0 to 2 N at 1.47–1.69 Å, 0 to 1 Fe at 2.12 Å

B) P1, 225.4 Å³ per formula unit, relative energy 0.0 kJ/mol
   Fe: 4 Cl at 2.13–2.52 Å
   N: 0 to 2 Cl at 1.66–1.74 Å, 0 to 1 N at 1.10 Å
   Cl: 0 to 1 Fe at 2.13–2.52 Å, 0 to 1 N at 1.66–1.74 Å


# Relaxed crystal structure (±0.03 eV per atom)

### FeN3Cl5
Space group P1 (No. 1), 36 atoms in the conventional cell
Cell: a = 6.997 Å, b = 9.637 Å, c = 13.734 Å, α = 89.27 °, β = 89.07 °, γ = 76.85 °
Fe ×1 at 0.1389 0.1964 0.6240
Fe ×1 at 0.1195 0.6608 0.8580
Fe ×1 at 0.8230 0.8014 0.3801
Fe ×1 at 0.9113 0.3257 0.1514
N ×1 at 0.3172 0.9353 0.9476
N ×1 at 0.4549 0.3515 0.4638
N ×1 at 0.6578 0.1319 0.0026
N ×1 at 0.5126 0.6379 0.5384
N ×1 at 0.1518 0.9365 0.3039
N ×1 at 0.3165 0.6042 0.2060
N ×1 at 0.6877 0.9944 0.7178
N ×1 at 0.7682 0.4922 0.8130
N ×1 at 0.7976 0.0564 0.7003
N ×1 at 0.6586 0.4418 0.7808
N ×1 at 0.2867 0.9762 0.2978
N ×1 at 0.2093 0.5377 0.1989
Cl ×1 at 0.1909 0.2114 0.7779
Cl ×1 at 0.1277 0.6383 0.7022
Cl ×1 at 0.7674 0.7850 0.2272
Cl ×1 at 0.8425 0.3333 0.3048
Cl ×1 at 0.2818 0.4913 0.9457
Cl ×1 at 0.2297 0.9889 0.5609
Cl ×1 at 0.7604 0.4961 0.0608
Cl ×1 at 0.7246 0.0059 0.4466
Cl ×1 at 0.3074 0.2876 0.3920
Cl ×1 at 0.4072 0.8357 0.0436
Cl ×1 at 0.6507 0.7118 0.6098
Cl ×1 at 0.8402 0.1642 0.9329
Cl ×1 at 0.8947 0.3445 0.5620
Cl ×1 at 0.3432 0.8319 0.8437
Cl ×1 at 0.5576 0.6693 0.4166
Cl ×1 at 0.2003 0.2089 0.1108
Cl ×1 at 0.0701 0.6553 0.4421
Cl ×1 at 0.7095 0.1437 0.1249
Cl ×1 at 0.4133 0.3170 0.5858
Cl ×1 at 0.8691 0.7998 0.9251
Volume 225.4 Å³ per formula unit, formation energy -1.24 eV per formula unit


# Relaxed crystal structures (±0.03 eV/atom)

### RuN3Cl5O
Space group Pnma (No. 62), 40 atoms in the conventional cell
Cell: a = 13.021 Å, b = 9.891 Å, c = 6.692 Å
Ru ×4 at 0.3529 0.2500 0.8433
N ×8 at 0.6093 0.9851 0.6759
N ×4 at 0.4539 0.2500 0.0281
Cl ×4 at 0.7733 0.7500 0.9228
Cl ×8 at 0.3558 0.4826 0.8258
Cl ×4 at 0.4771 0.2500 0.5941
Cl ×4 at 0.2298 0.2500 0.6011
O ×4 at 0.5199 0.2500 0.1350
Volume 215.5 Å³ per formula unit, formation energy 0.806 eV/atom

### RuN3Cl3O
Space group P2_1/c (No. 14), 32 atoms in the conventional cell
Cell: a = 6.346 Å, b = 9.802 Å, c = 12.621 Å, β = 120.03 °
Ru ×4 at 0.3292 0.1955 0.3828
N ×4 at 0.1995 0.2405 0.1976
N ×4 at 0.1661 0.0666 0.3707
N ×4 at 0.3949 0.9457 0.1297
Cl ×4 at 0.6736 0.1125 0.3882
Cl ×4 at 0.8906 0.8855 0.1249
Cl ×4 at 0.5573 0.2266 0.5907
O ×4 at 0.0547 0.1897 0.1111
Volume 169.9 Å³ per formula unit, formation energy 0.658 eV/atom

### RuN4Cl3O2
Space group Pna2_1 (No. 33), 40 atoms in the conventional cell
Cell: a = 13.714 Å, b = 7.247 Å, c = 8.262 Å
Ru ×4 at 0.8051 0.9034 0.0708
N ×4 at 0.0384 0.3793 0.1568
N ×4 at 0.9012 0.9068 0.2316
N ×4 at 0.8588 0.8467 0.9002
N ×4 at 0.7226 0.7052 0.1306
Cl ×4 at 0.0138 0.8352 0.2040
Cl ×4 at 0.7332 0.4974 0.0559
Cl ×4 at 0.9230 0.3874 0.3190
O ×4 at 0.0338 0.2603 0.0713
O ×4 at 0.7414 0.1107 0.0677
Volume 205.3 Å³ per formula unit, formation energy 0.674 eV/atom

### RuN7ClO6
Space group P1 (No. 1), 15 atoms in the conventional cell
Cell: a = 5.113 Å, b = 6.557 Å, c = 7.180 Å, α = 100.32 °, β = 108.03 °, γ = 91.99 °
Ru ×1 at 0.5398 0.6470 0.6899
N ×1 at 0.7835 0.5017 0.6788
N ×1 at 0.7027 0.8697 0.9505
N ×1 at 0.3812 0.4827 0.8308
N ×1 at 0.0060 0.1598 0.9757
N ×1 at 0.8570 0.0170 0.9551
N ×1 at 0.0064 0.9141 0.5514
N ×1 at 0.4598 0.0018 0.2108
Cl ×1 at 0.2231 0.5036 0.3721
O ×1 at 0.4586 0.3262 0.8704
O ×1 at 0.7507 0.8977 0.5296
O ×1 at 0.0911 0.9957 0.4372
O ×1 at 0.1695 0.8478 0.6943
O ×1 at 0.3362 0.8468 0.1645
O ×1 at 0.5767 0.1595 0.2600
Volume 224.2 Å³ per formula unit, formation energy 0.283 eV/atom

### RuN2Cl4O
Space group P1 (No. 1), 16 atoms in the conventional cell
Cell: a = 7.017 Å, b = 7.073 Å, c = 7.556 Å, α = 94.05 °, β = 102.87 °, γ = 97.39 °
Ru ×1 at 0.0419 0.1726 0.0917
Ru ×1 at 0.8662 0.8071 0.7103
N ×1 at 0.9627 0.9736 0.9388
N ×1 at 0.5164 0.8344 0.0134
N ×1 at 0.4006 0.4674 0.7736
N ×1 at 0.7691 0.6809 0.4578
Cl ×1 at 0.1775 0.3617 0.6454
Cl ×1 at 0.4889 0.3278 0.9378
Cl ×1 at 0.8966 0.6487 0.2980
Cl ×1 at 0.5244 0.6187 0.3738
Cl ×1 at 0.8429 0.1394 0.2871
Cl ×1 at 0.3031 0.0904 0.2856
Cl ×1 at 0.1709 0.8624 0.6677
Cl ×1 at 0.6349 0.9993 0.6467
O ×1 at 0.0827 0.4076 0.0606
O ×1 at 0.8213 0.6082 0.8115
Volume 180.3 Å³ per formula unit, formation energy 0.478 eV/atom

### RuN3Cl4O2
Space group P1 (No. 1), 40 atoms in the conventional cell
Cell: a = 7.277 Å, b = 9.140 Å, c = 14.207 Å, α = 74.00 °, β = 85.67 °, γ = 87.32 °
Ru ×1 at 0.2711 0.8994 0.9815
Ru ×1 at 0.7531 0.1268 0.4838
Ru ×1 at 0.6859 0.2871 0.0004
Ru ×1 at 0.2566 0.7150 0.5088
N ×1 at 0.1320 0.5019 0.1888
N ×1 at 0.3474 0.4613 0.3043
N ×1 at 0.8722 0.4888 0.8918
N ×1 at 0.5167 0.4759 0.7296
N ×1 at 0.3182 0.0689 0.2644
N ×1 at 0.7297 0.8867 0.2397
N ×1 at 0.8536 0.8759 0.7687
N ×1 at 0.1775 0.1522 0.7002
N ×1 at 0.7631 0.7741 0.2283
N ×1 at 0.2804 0.1907 0.2419
N ×1 at 0.2733 0.2313 0.7150
N ×1 at 0.7910 0.7855 0.7455
Cl ×1 at 0.5783 0.8667 0.9810
Cl ×1 at 0.0180 0.2519 0.4601
Cl ×1 at 0.4374 0.4039 0.9020
Cl ×1 at 0.0549 0.5727 0.6173
Cl ×1 at 0.2792 0.8203 0.1467
Cl ×1 at 0.7530 0.2041 0.3186
Cl ×1 at 0.8139 0.1997 0.8732
Cl ×1 at 0.3967 0.7652 0.6391
Cl ×1 at 0.3025 0.8150 0.8473
Cl ×1 at 0.7197 0.1975 0.6244
Cl ×1 at 0.6476 0.4782 0.0751
Cl ×1 at 0.1241 0.6375 0.3846
Cl ×1 at 0.9998 0.7796 0.0097
Cl ×1 at 0.4470 0.1709 0.4797
Cl ×1 at 0.9495 0.2106 0.0835
Cl ×1 at 0.5343 0.6338 0.4613
O ×1 at 0.2259 0.0819 0.9481
O ×1 at 0.7947 0.9434 0.5142
O ×1 at 0.5541 0.1460 0.0682
O ×1 at 0.1944 0.8972 0.4622
O ×1 at 0.9895 0.4936 0.2231
O ×1 at 0.4807 0.5136 0.2741
O ×1 at 0.0182 0.5188 0.9014
O ×1 at 0.6648 0.4763 0.7125
Volume 226.3 Å³ per formula unit, formation energy -0.207 eV/atom

### RuN4SCl2O2
Space group P1 (No. 1), 40 atoms in the conventional cell
Cell: a = 5.043 Å, b = 11.285 Å, c = 14.240 Å, α = 85.06 °, β = 83.34 °, γ = 78.60 °
Ru ×1 at 0.5362 0.7365 0.7206
Ru ×1 at 0.1599 0.6621 0.3371
Ru ×1 at 0.6359 0.2394 0.2058
Ru ×1 at 0.7426 0.3660 0.6982
S ×1 at 0.5804 0.5176 0.8990
S ×1 at 0.9904 0.9410 0.3370
S ×1 at 0.3633 0.4993 0.1568
S ×1 at 0.9965 0.1021 0.6821
N ×1 at 0.6702 0.7340 0.0797
N ×1 at 0.5162 0.8460 0.6056
N ×1 at 0.2881 0.1323 0.9498
N ×1 at 0.5032 0.1807 0.4236
N ×1 at 0.2643 0.1888 0.8834
N ×1 at 0.5651 0.2065 0.3492
N ×1 at 0.7561 0.8020 0.0322
N ×1 at 0.5039 0.9116 0.5436
N ×1 at 0.9270 0.7382 0.7220
N ×1 at 0.7677 0.6660 0.3384
N ×1 at 0.0267 0.2375 0.2053
N ×1 at 0.3531 0.3661 0.6974
N ×1 at 0.2462 0.2394 0.2023
N ×1 at 0.1319 0.3683 0.6980
N ×1 at 0.1478 0.7339 0.7225
N ×1 at 0.5538 0.6553 0.3388
Cl ×1 at 0.4096 0.9077 0.8094
Cl ×1 at 0.1724 0.4645 0.3977
Cl ×1 at 0.7222 0.0310 0.1910
Cl ×1 at 0.6643 0.5632 0.6259
Cl ×1 at 0.1496 0.5131 0.9267
Cl ×1 at 0.0999 0.7373 0.4861
Cl ×1 at 0.6911 0.2780 0.0436
Cl ×1 at 0.8467 0.2806 0.5513
O ×1 at 0.5719 0.6383 0.8485
O ×1 at 0.1729 0.8448 0.2841
O ×1 at 0.5774 0.4339 0.2153
O ×1 at 0.7920 0.1785 0.7453
O ×1 at 0.6798 0.4160 0.8379
O ×1 at 0.1142 0.0424 0.3473
O ×1 at 0.1954 0.6045 0.2039
O ×1 at 0.9141 0.9955 0.6577
Volume 196.9 Å³ per formula unit, formation energy -0.430 eV/atom

### NSClO4
Space group P2_1/c (No. 14), 28 atoms in the conventional cell
Cell: a = 10.922 Å, b = 8.093 Å, c = 6.705 Å, β = 102.85 °
S ×4 at 0.8171 0.1105 0.5289
N ×4 at 0.5980 0.6739 0.2178
Cl ×4 at 0.5345 0.8531 0.2086
O ×4 at 0.1716 0.1738 0.9063
O ×4 at 0.1288 0.0562 0.9778
O ×4 at 0.7345 0.3027 0.1320
O ×4 at 0.9421 0.1722 0.5502
Volume 144.4 Å³ per formula unit, formation energy -0.041 eV/atom


# NClO3 polymorphs (±0.8 kcal/mol)

1) Cm, 77.2 Å³ per formula unit, energy above the lowest 1.0 kcal/mol; a = 4.821 Å, b = 5.603 Å, c = 6.043 Å, β = 109.0 °
   N (0.560, 0.500, 0.453): 3 O at 1.19–1.47 Å
   Cl (0.280, 0.000, 0.910): 1 O at 1.67 Å
   O (0.983, 0.000, 0.669): 1 N at 1.47 Å, 1 Cl at 1.67 Å
   O (0.313, 0.000, 0.471): 1 N at 1.19 Å
   O (0.841, 0.000, 0.287): 1 N at 1.19 Å

2) R3m, 90.1 Å³ per formula unit, energy above the lowest 155.4 kcal/mol; a = 6.362 Å, c = 7.711 Å
   N (0.000, 0.000, 0.070): no near neighbours
   Cl (0.000, 0.000, 0.491): 3 O at 1.44 Å
   O (0.746, 0.873, 0.445): 1 Cl at 1.44 Å

3) P2_12_12_1, 75.8 Å³ per formula unit, energy above the lowest 0.0 kcal/mol; a = 3.901 Å, b = 6.516 Å, c = 11.928 Å
   N (0.648, 0.487, 0.542): 3 O at 1.19–1.45 Å
   Cl (0.710, 0.441, 0.759): 1 O at 1.68 Å
   O (0.505, 0.430, 0.459): 1 N at 1.20 Å
   O (0.513, 0.376, 0.638): 1 N at 1.45 Å, 1 Cl at 1.68 Å
   O (0.634, 0.389, 0.057): 1 N at 1.19 Å


# Relaxed crystal structures (±0.7 kcal/mol per atom)

YN3Cl6
Space group P1 (No. 1), 10 atoms in the conventional cell
Cell: a = 5.087 Å, b = 7.578 Å, c = 7.677 Å, α = 60.72 °, β = 88.09 °, γ = 86.27 °
Y ×1 at 0.9991 0.9098 0.1002; neighbours 6 Cl at 2.46–2.99 Å
N ×1 at 0.4794 0.0772 0.6053
N ×1 at 0.4807 0.5796 0.5933
N ×1 at 0.0968 0.4288 0.1001; neighbours 3 Cl at 1.74–1.78 Å
Cl ×1 at 0.9661 0.2471 0.8030; neighbours 1 Y at 2.46 Å
Cl ×1 at 0.0381 0.6699 0.8850; neighbours 1 N at 1.78 Å, 1 Y at 2.99 Å
Cl ×1 at 0.4287 0.3559 0.0998; neighbours 1 N at 1.74 Å
Cl ×1 at 0.5067 0.8245 0.0994; neighbours 2 Y at 2.62 Å
Cl ×1 at 0.9667 0.9500 0.3990; neighbours 1 Y at 2.46 Å
Cl ×1 at 0.0376 0.4571 0.3150; neighbours 1 N at 1.78 Å, 1 Y at 2.99 Å
Volume 257.6 Å³ per formula unit, formation energy 51 kcal/mol

Y2NCl3
Space group C2/m (No. 12), 24 atoms in the conventional cell
Cell: a = 15.392 Å, b = 3.808 Å, c = 10.332 Å, β = 119.19 °
Y ×4 at 0.8641 0.0000 0.7058; neighbours 2 N at 2.28 Å, 5 Cl at 2.75–2.85 Å
Y ×4 at 0.0894 0.5000 0.9520; neighbours 2 N at 2.23 Å, 5 Cl at 2.73–3.20 Å
N ×4 at 0.9238 0.5000 0.8423; neighbours 4 Y at 2.23–2.28 Å
Cl ×4 at 0.0536 0.0000 0.7430; neighbours 3 Y at 2.73–2.75 Å
Cl ×4 at 0.1620 0.5000 0.5155; neighbours 3 Y at 2.75–2.85 Å
Cl ×4 at 0.2714 0.5000 0.8852; neighbours 4 Y at 2.74–3.20 Å
Volume 132.2 Å³ per formula unit, formation energy −338 kcal/mol

Zn2NCl
Space group Pna2_1 (No. 33), 16 atoms in the conventional cell
Cell: a = 6.113 Å, b = 7.325 Å, c = 5.908 Å
Zn ×4 at 0.3796 0.3262 0.8461; neighbours 2 N at 1.91 Å, 2 Cl at 2.53–2.66 Å
Zn ×4 at 0.4693 0.9438 0.7054; neighbours 2 N at 1.89 Å, 2 Cl at 2.68–2.71 Å
N ×4 at 0.5769 0.1272 0.9016; neighbours 4 Zn at 1.89–1.92 Å
Cl ×4 at 0.4173 0.3771 0.4027; neighbours 4 Zn at 2.53–2.71 Å
Volume 66.1 Å³ per formula unit, formation energy −61 kcal/mol


# NClO polymorphs (±0.5 kcal/mol)

1) Pnma, 57.4 Å³ per formula unit, relative energy 0.0 kcal/mol; a = 10.880 Å, b = 5.261 Å, c = 4.011 Å
   N (0.662, 0.750, 0.682): 1 O at 1.10 Å
   Cl (0.858, 0.750, 0.535): no near neighbours
   O (0.601, 0.750, 0.464): 1 N at 1.10 Å
2) P2_1/c, 58.6 Å³ per formula unit, relative energy 0.6 kcal/mol; a = 5.566 Å, b = 6.415 Å, c = 7.906 Å, β = 123.9 °
   N (0.267, 0.204, 0.835): 1 O at 1.11 Å
   Cl (0.311, 0.662, 0.605): no near neighbours
   O (0.249, 0.348, 0.904): 1 N at 1.11 Å
3) P2_1/c, 58.7 Å³ per formula unit, relative energy 0.8 kcal/mol; a = 6.502 Å, b = 5.812 Å, c = 7.394 Å, β = 122.8 °
   N (0.291, 0.148, 0.124): 1 O at 1.11 Å
   Cl (0.205, 0.636, 0.416): no near neighbours
   O (0.295, 0.314, 0.052): 1 N at 1.11 Å